## Relaxed crystal structures (calculated, ±0.05 eV per atom)

### Ba2MgTl
Space group Pm (No. 6), 4 atoms in the conventional cell
Cell: a = 5.989 Å, b = 4.228 Å, c = 5.992 Å, β = 90.16 °
Ba ×1 at 0.6287 0.0000 0.8736; neighbours 4 Mg at 3.65–3.68 Å, 4 Tl at 3.66 Å, 6 Ba at 4.20–4.29 Å
Ba ×1 at 0.1210 0.0000 0.3764; neighbours 4 Tl at 3.65–3.68 Å, 4 Mg at 3.66 Å, 6 Ba at 4.20–4.29 Å
Mg ×1 at 0.1321 0.5000 0.8774; neighbours 8 Ba at 3.65–3.68 Å
Tl ×1 at 0.6181 0.5000 0.3726; neighbours 8 Ba at 3.65–3.68 Å
Volume 151.7 Å³ per formula unit, formation energy -1.25 eV per formula unit

### RbPdBr3
Space group Pm-3m (No. 221), 5 atoms in the conventional cell
Cell: a = 5.155 Å
Rb ×1 at 0.0000 0.0000 0.0000; neighbours 12 Br at 3.65 Å
Pd ×1 at 0.5000 0.5000 0.5000; neighbours 6 Br at 2.58 Å
Br ×3 at 0.0000 0.5000 0.5000; neighbours 2 Pd at 2.58 Å, 4 Rb at 3.65 Å
Volume 137.0 Å³ per formula unit, formation energy -5.15 eV per formula unit


NaH2Sb2OF7
Space group P2_1/c (No. 14), 52 atoms in the conventional cell
Cell: a = 5.287 Å, b = 9.443 Å, c = 13.455 Å, β = 96.07 °
Na ×4 at 0.7405 0.4388 0.9266
Sb ×4 at 0.2835 0.1640 0.9771
Sb ×4 at 0.8755 0.2001 0.7100
H ×4 at 0.6499 0.9139 0.7418
H ×4 at 0.4505 0.0265 0.7623
O ×4 at 0.5547 0.9943 0.7117
F ×4 at 0.5047 0.1750 0.8727
F ×4 at 0.6075 0.1057 0.0608
F ×4 at 0.4062 0.3533 0.0108
F ×4 at 0.9274 0.1018 0.5833
F ×4 at 0.2021 0.2841 0.6815
F ×4 at 0.0687 0.0443 0.7728
F ×4 at 0.0312 0.2852 0.8665
Volume 167.0 Å³ per formula unit, formation energy -29.06 eV per formula unit

SrCo4DyO12
Space group P4/mmm (No. 123), 18 atoms in the conventional cell
Cell: a = 5.262 Å, c = 7.386 Å
Sr ×1 at 0.0000 0.0000 0.5000
Dy ×1 at 0.5000 0.5000 0.0000
Co ×4 at 0.0000 0.5000 0.7475
O ×8 at 0.2589 0.2589 0.2354
O ×2 at 0.0000 0.5000 0.5000
O ×2 at 0.0000 0.5000 0.0000
Volume 204.5 Å³ per formula unit, formation energy -22.40 eV per formula unit